Crystal structures (calculated, ±5 kJ/mol per atom)

### Mg14TiNbO16
Space group P4/mmm (No. 123), 32 atoms in the conventional cell
Cell: a = 8.485 Å, c = 4.248 Å
Mg ×2 at 0.5000 0.0000 0.0000; neighbours 6 O at 2.02–2.12 Å
Mg ×4 at 0.5000 0.7528 0.5000; neighbours 6 O at 2.10–2.14 Å
Mg ×4 at 0.0000 0.7458 0.5000; neighbours 6 O at 2.09–2.16 Å
Mg ×4 at 0.7485 0.7485 0.0000; neighbours 6 O at 2.11–2.14 Å
Ti ×1 at 0.5000 0.5000 0.0000; neighbours 6 O at 2.12–2.18 Å
Nb ×1 at 0.0000 0.0000 0.0000; neighbours 6 O at 2.12–2.22 Å
O ×4 at 0.7564 0.5000 0.0000; neighbours 5 Mg at 2.07–2.12 Å, 1 Ti at 2.18 Å
O ×4 at 0.7385 0.0000 0.0000; neighbours 5 Mg at 2.02–2.14 Å, 1 Nb at 2.22 Å
O ×4 at 0.7502 0.7502 0.5000; neighbours 6 Mg at 2.12 Å
O ×1 at 0.5000 0.5000 0.5000; neighbours 2 Ti at 2.12 Å, 4 Mg at 2.14 Å
O ×2 at 0.5000 0.0000 0.5000; neighbours 6 Mg at 2.09–2.12 Å
O ×1 at 0.0000 0.0000 0.5000; neighbours 2 Nb at 2.12 Å, 4 Mg at 2.16 Å
Volume 305.8 Å³ per formula unit, formation energy -8934 kJ/mol
Same arrangement of atoms: Mg14CdNbO16, NaMg14BiO16, Mg14CdCoO16, Mg14CeHfO16

### LiBa2Tl
Space group Amm2 (No. 38), 8 atoms in the conventional cell
Cell: a = 5.252 Å, b = 4.755 Å, c = 12.708 Å
Ba ×2 at 0.0000 0.5000 0.5231; neighbours 3 Tl at 3.55–3.71 Å, 4 Li at 3.74 Å, 10 Ba at 4.44–5.25 Å
Ba ×2 at 0.5000 0.5000 0.2343; neighbours 3 Li at 3.42–3.89 Å, 4 Tl at 3.69 Å, 10 Ba at 4.44–5.25 Å
Li ×2 at 0.5000 0.0000 0.4282; neighbours 2 Tl at 2.99 Å, 7 Ba at 3.42–3.89 Å
Tl ×2 at 0.0000 0.0000 0.3152; neighbours 2 Li at 2.99 Å, 7 Ba at 3.55–3.71 Å
Volume 158.7 Å³ per formula unit, formation energy -107 kJ/mol

### PbHfO3
Space group Pnma (No. 62), 20 atoms in the conventional cell
Cell: a = 5.789 Å, b = 8.185 Å, c = 5.791 Å
Hf ×4 at 0.5000 0.0000 0.0000; neighbours 6 O at 2.08 Å
Pb ×4 at 0.4908 0.2500 0.5061; neighbours 9 O at 2.50–3.01 Å
O ×4 at 0.4952 0.7500 0.9327; neighbours 2 Hf at 2.08 Å, 3 Pb at 2.54–3.01 Å
O ×8 at 0.2832 0.5357 0.2834; neighbours 2 Hf at 2.08 Å, 3 Pb at 2.50–2.93 Å
Volume 68.6 Å³ per formula unit, formation energy -1319 kJ/mol

---

### Li4Co3Ti3Nb2O16
Space group Cm (No. 8), 56 atoms in the conventional cell
Cell: a = 10.277 Å, b = 5.888 Å, c = 9.656 Å, β = 90.51 °
Li ×2 at 0.3353 0.0000 0.0965
Li ×2 at 0.0010 0.0000 0.0146
Li ×2 at 0.4976 0.5000 0.5055
Li ×2 at 0.1680 0.5000 0.5928
Ti ×2 at 0.3245 0.5000 0.2686
Ti ×4 at 0.4061 0.2488 0.7807
Nb ×2 at 0.3334 0.0000 0.5007
Nb ×2 at 0.1492 0.5000 0.0131
Co ×2 at 0.1693 0.0000 0.7902
Co ×4 at 0.0874 0.7452 0.2911
O ×2 at 0.4806 0.0000 0.6652
O ×2 at 0.3470 0.0000 0.8943
O ×2 at 0.4929 0.5000 0.6933
O ×2 at 0.4955 0.5000 0.2004
O ×2 at 0.3352 0.5000 0.8977
O ×2 at 0.1677 0.0000 0.4223
O ×2 at 0.1814 0.5000 0.3930
O ×2 at 0.0193 0.5000 0.1467
O ×4 at 0.4107 0.2478 0.4102
O ×4 at 0.2663 0.2302 0.6611
O ×4 at 0.2510 0.7174 0.1490
O ×4 at 0.0803 0.7474 0.9065
Volume 292.2 Å³ per formula unit, formation energy -6946 kJ/mol

---

### Ag8GeTe6
Space group P1 (No. 1), 30 atoms in the conventional cell
Cell: a = 8.036 Å, b = 8.101 Å, c = 14.085 Å, α = 73.49 °, β = 73.62 °, γ = 60.87 °
Ag ×1 at 0.3596 0.0764 0.8793
Ag ×1 at 0.7165 0.0672 0.5413
Ag ×1 at 0.5637 0.5602 0.6631
Ag ×1 at 0.0447 0.6506 0.9303
Ag ×1 at 0.1267 0.6826 0.5453
Ag ×1 at 0.7512 0.0423 0.8777
Ag ×1 at 0.8664 0.5414 0.3679
Ag ×1 at 0.3716 0.3372 0.6786
Ag ×1 at 0.9731 0.3558 0.8800
Ag ×1 at 0.1376 0.1894 0.0757
Ag ×1 at 0.9676 0.1952 0.2931
Ag ×1 at 0.5667 0.2353 0.3606
Ag ×1 at 0.6347 0.3089 0.0029
Ag ×1 at 0.3061 0.8575 0.3683
Ag ×1 at 0.7881 0.0713 0.1795
Ag ×1 at 0.5750 0.8495 0.4793
Ge ×1 at 0.1217 0.1407 0.6188
Ge ×1 at 0.6211 0.6607 0.1212
Te ×1 at 0.0312 0.9899 0.9906
Te ×1 at 0.4091 0.4078 0.8553
Te ×1 at 0.5331 0.5013 0.4797
Te ×1 at 0.4439 0.9470 0.6839
Te ×1 at 0.6699 0.7085 0.9285
Te ×1 at 0.9254 0.8621 0.3680
Te ×1 at 0.9422 0.9381 0.6868
Te ×1 at 0.9476 0.4636 0.6772
Te ×1 at 0.9632 0.5208 0.1595
Te ×1 at 0.2058 0.2083 0.4270
Te ×1 at 0.4377 0.4567 0.1822
Te ×1 at 0.4566 0.9859 0.1746
Volume 378.3 Å³ per formula unit, formation energy -143 kJ/mol

---

### Ba3EuRu2O9
Space group P6_3/mmc (No. 194), 30 atoms in the conventional cell
Cell: a = 5.886 Å, c = 14.549 Å
Ba ×4 at 0.3333 0.6667 0.9025
Ba ×2 at 0.0000 0.0000 0.7500
Eu ×2 at 0.0000 0.0000 0.0000
Ru ×4 at 0.6667 0.3333 0.6643
O ×12 at 0.1770 0.8230 0.0901
O ×6 at 0.4893 0.5107 0.2500
Volume 218.3 Å³ per formula unit, formation energy -3458 kJ/mol
Same arrangement of atoms: Ba3LuIr2O9, Ba3ErMn2O9, Ba3NdRu2O9, NaBa3Ru2O9

---

### Li3Fe8B8O24
Space group P1 (No. 1), 43 atoms in the conventional cell
Cell: a = 5.106 Å, b = 8.973 Å, c = 11.119 Å, α = 66.47 °, β = 76.92 °, γ = 89.51 °
Li ×1 at 0.7058 0.7267 0.9146
Li ×1 at 0.0287 0.0008 0.6538
Li ×1 at 0.2656 0.2662 0.1268
Fe ×1 at 0.9674 0.6487 0.3746
Fe ×1 at 0.7441 0.0740 0.8786
Fe ×1 at 0.5479 0.8336 0.6220
Fe ×1 at 0.7396 0.4478 0.1459
Fe ×1 at 0.2254 0.5539 0.8773
Fe ×1 at 0.4876 0.1440 0.3819
Fe ×1 at 0.0232 0.3574 0.6303
Fe ×1 at 0.2620 0.9303 0.1227
B ×1 at 0.9798 0.3148 0.3815
B ×1 at 0.7159 0.4016 0.8822
B ×1 at 0.5218 0.1793 0.6296
B ×1 at 0.7662 0.1078 0.1305
B ×1 at 0.4691 0.8114 0.3705
B ×1 at 0.2333 0.8840 0.8773
B ×1 at 0.0456 0.6863 0.6271
B ×1 at 0.2590 0.6086 0.1244
O ×1 at 0.9803 0.9051 0.8568
O ×1 at 0.8677 0.3092 0.8247
O ×1 at 0.8413 0.5120 0.9154
O ×1 at 0.9198 0.8190 0.6282
O ×1 at 0.9562 0.5872 0.5731
O ×1 at 0.7764 0.1674 0.6583
O ×1 at 0.7312 0.3241 0.3515
O ×1 at 0.4422 0.3826 0.9122
O ×1 at 0.3833 0.7681 0.8451
O ×1 at 0.5401 0.9206 0.4194
O ×1 at 0.6156 0.6863 0.3727
O ×1 at 0.3541 0.9731 0.9289
O ×1 at 0.6333 0.0170 0.0839
O ×1 at 0.3620 0.2927 0.6458
O ×1 at 0.4317 0.0657 0.5871
O ×1 at 0.6191 0.2147 0.1757
O ×1 at 0.5286 0.6285 0.1063
O ×1 at 0.2688 0.6448 0.6805
O ×1 at 0.2352 0.8316 0.3229
O ×1 at 0.0572 0.4256 0.4279
O ×1 at 0.1438 0.2028 0.3627
O ×1 at 0.1427 0.4944 0.0919
O ×1 at 0.0930 0.7085 0.1701
O ×1 at 0.0322 0.0966 0.1288
Volume 453.1 Å³ per formula unit, formation energy -8978 kJ/mol

---

### YbPdP
Space group Pnma (No. 62), 12 atoms in the conventional cell
Cell: a = 6.779 Å, b = 3.941 Å, c = 7.633 Å
Yb ×4 at 0.5310 0.7500 0.3127
P ×4 at 0.7525 0.7500 0.6219
Pd ×4 at 0.6516 0.7500 0.9386
Volume 51.0 Å³ per formula unit, formation energy -336 kJ/mol

---

### Ni21B6Sb2
Space group Fm-3m (No. 225), 116 atoms in the conventional cell
Cell: a = 10.532 Å
Ni ×48 at 0.3318 0.3318 0.0000
Ni ×32 at 0.8843 0.8843 0.6157
Ni ×4 at 0.0000 0.5000 0.5000
B ×24 at 0.0000 0.0000 0.7283
Sb ×8 at 0.2500 0.7500 0.7500
Volume 292.0 Å³ per formula unit, formation energy -754 kJ/mol
Same arrangement of atoms: Co21Ga2B6, Ni21Sn2P6, Co21B6Ge2, Cr2Co21B6

---

### Mg12Ce
Space group I4/mmm (No. 139), 26 atoms in the conventional cell
Cell: a = 10.265 Å, c = 5.899 Å
Ce ×2 at 0.5000 0.5000 0.5000
Mg ×8 at 0.7876 0.0000 0.5000
Mg ×8 at 0.3514 0.0000 0.0000
Mg ×8 at 0.7500 0.7500 0.2500
Volume 310.8 Å³ per formula unit, formation energy -62 kJ/mol
Same arrangement of atoms: YZn12, LuZn12, Be12W, Be12Pt

---

### KAg5S3
Space group P-62c (No. 190), 54 atoms in the conventional cell
Cell: a = 13.131 Å, c = 7.899 Å
K ×4 at 0.3333 0.6667 0.0008
K ×2 at 0.0000 0.0000 0.0000
Ag ×6 at 0.9961 0.7008 0.2500
Ag ×6 at 0.4673 0.4673 0.0000
Ag ×12 at 0.1828 0.8490 0.0011
Ag ×6 at 0.6339 0.6351 0.7500
S ×6 at 0.5499 0.7773 0.7500
S ×6 at 0.5339 0.4151 0.7500
S ×6 at 0.8656 0.7851 0.7500
Volume 196.6 Å³ per formula unit, formation energy -325 kJ/mol
Same arrangement of atoms: RbAg5S3

---

Li9Nb7V12O48 polymorphs (±50 kJ/mol)

A) P1, 898.1 Å³ per formula unit, energy above the lowest 0.0 kJ/mol; a = 5.091 Å, b = 10.161 Å, c = 17.377 Å, α = 89.6 °, β = 87.7 °, γ = 89.6 °
   Li: 5 to 6 O at 1.91–2.46 Å
   Nb: 6 O at 1.81–2.27 Å
   V: 4 to 5 O at 1.61–2.25 Å
   O: 0 to 2 Nb at 1.81–2.27 Å, 1 to 2 V at 1.61–2.25 Å, 0 to 2 Li at 1.91–2.46 Å

B) P1, 903.8 Å³ per formula unit, energy above the lowest 24.8 kJ/mol; a = 5.097 Å, b = 10.280 Å, c = 17.256 Å, α = 90.2 °, β = 90.3 °, γ = 91.5 °
   Li: 5 to 6 O at 1.85–2.48 Å
   Nb: 6 O at 1.82–2.26 Å
   V: 4 to 5 O at 1.61–2.18 Å
   O: 1 to 2 V at 1.61–2.18 Å, 0 to 2 Nb at 1.82–2.26 Å, 0 to 2 Li at 1.85–2.48 Å

---

Mg6NbVO8 polymorphs (±10 kJ/mol)

a) P4/mmm, 157.2 Å³ per formula unit, relative energy 83.9 kJ/mol
   Mg: 6 O at 2.11–2.18 Å
   Nb: 6 O at 2.14–2.21 Å
   V: 6 O at 2.08–2.14 Å
   O: 0 to 2 V at 2.08–2.14 Å, 4 to 6 Mg at 2.11–2.18 Å, 0 to 2 Nb at 2.14–2.21 Å

b) Amm2, 153.4 Å³ per formula unit, relative energy 0.0 kJ/mol
   Mg: 6 O at 2.04–2.18 Å
   Nb: 6 O at 2.13–2.23 Å, 1 V at 2.52 Å
   V: 6 O at 2.09–2.19 Å, 1 Nb at 2.52 Å
   O: 2 to 6 Mg at 2.04–2.18 Å, 0 to 2 V at 2.09–2.19 Å, 0 to 2 Nb at 2.13–2.23 Å

---

Li2NbV3O8 polymorphs (±7 meV/atom)

1) P6_3, 143.1 Å³ per formula unit, energy above the lowest 0 meV/atom; a = 5.871 Å, c = 9.586 Å
   Li: 4 O at 1.78–1.96 Å
   Nb: 6 O at 1.93–2.08 Å
   V: 6 O at 1.95–2.10 Å, 2 V at 2.84 Å
   O: 0 to 1 Nb at 1.93–2.08 Å, 1 Li at 1.78–1.96 Å, 2 to 3 V at 1.95–2.10 Å

2) Cm, 149.7 Å³ per formula unit, energy above the lowest 89 meV/atom; a = 11.997 Å, b = 3.997 Å, c = 6.539 Å, β = 107.3 °
   Li: 5 O at 1.95–2.09 Å
   Nb: 6 O at 1.76–2.34 Å, 2 V at 2.88 Å
   V: 6 O at 1.68–2.43 Å, 0 to 2 Nb at 2.88 Å
   O: 0 to 2 Li at 1.95–2.09 Å, 1 to 3 V at 1.68–2.43 Å, 0 to 2 Nb at 1.76–2.34 Å

3) P4_332, 148.0 Å³ per formula unit, energy above the lowest 16 meV/atom; a = 8.396 Å
   Li: 4 O at 1.97–1.99 Å
   Nb: 6 O at 1.99 Å
   V: 6 O at 1.97–2.06 Å
   O: 1 Li at 1.97–1.99 Å, 0 to 1 Nb at 1.99 Å, 2 to 3 V at 1.97–2.06 Å

---

NbV3O8 polymorphs (±8 kJ/mol)

1) P1, 136.3 Å³ per formula unit, relative energy 98.1 kJ/mol; a = 5.784 Å, b = 5.813 Å, c = 9.217 Å, α = 90.0 °, β = 89.2 °, γ = 61.6 °
   Nb: 6 O at 1.85–2.29 Å
   V: 6 O at 1.74–2.12 Å, 1 to 2 V at 2.76–2.81 Å
   O: 2 to 3 V at 1.74–2.12 Å, 0 to 1 Nb at 1.85–2.29 Å
2) P1, 136.3 Å³ per formula unit, relative energy 103.0 kJ/mol; a = 5.821 Å, b = 5.825 Å, c = 9.251 Å, α = 88.5 °, β = 89.8 °, γ = 60.4 °
   Nb: 6 O at 1.84–2.29 Å
   V: 6 O at 1.72–2.18 Å, 0 to 2 V at 2.78–2.84 Å
   O: 2 to 3 V at 1.72–2.18 Å, 0 to 1 Nb at 1.84–2.29 Å
3) Cc, 135.4 Å³ per formula unit, relative energy 101.2 kJ/mol; a = 5.805 Å, b = 10.309 Å, c = 9.054 Å, β = 90.6 °
   Nb: 6 O at 1.89–2.13 Å
   V: 6 O at 1.73–2.12 Å, 1 to 2 V at 2.81–2.85 Å
   O: 0 to 1 Nb at 1.89–2.13 Å, 2 to 3 V at 1.73–2.12 Å
4) P1, 145.0 Å³ per formula unit, relative energy 0.0 kJ/mol; a = 3.780 Å, b = 6.415 Å, c = 6.530 Å, α = 105.9 °, β = 90.1 °, γ = 107.1 °
   Nb: 6 O at 1.78–2.37 Å
   V: 6 O at 1.63–2.42 Å
   O: 1 to 3 V at 1.63–2.42 Å, 0 to 2 Nb at 1.78–2.37 Å